## Crystal structures of Na4Al3Si3NO14 (calculated, machine-learned potential, ±4 kcal/mol)

1) P1, 377.3 Å³ per formula unit, energy above the lowest 57.8 kcal/mol; a = 8.981 Å, b = 9.018 Å, c = 9.322 Å, α = 89.3 °, β = 88.4 °, γ = 89.5 °
   Na: 4 to 7 O at 2.24–3.04 Å
   Al: 4 O at 1.71–1.79 Å
   Si: 4 O at 1.60–1.68 Å
   N: 1 to 2 O at 1.25 Å
   O: 0 to 1 Si at 1.60–1.68 Å, 0 to 1 Al at 1.71–1.79 Å, 1 to 3 Na at 2.24–3.04 Å, 0 to 1 N at 1.25 Å, 0 to 1 O at 1.48 Å
2) P2, 349.3 Å³ per formula unit, energy above the lowest 0.0 kcal/mol; a = 8.782 Å, b = 8.900 Å, c = 8.937 Å, β = 90.4 °
   Na: 5 O at 2.29–3.03 Å
   Al: 4 O at 1.74 Å
   Si: 4 O at 1.62 Å
   N: 2 O at 1.26 Å
   O: 0 to 1 Si at 1.62 Å, 0 to 1 Al at 1.74 Å, 1 to 2 Na at 2.29–3.03 Å, 0 to 1 N at 1.26 Å